Polymorphs of CdS (calculated, ±0.3 kcal/mol)

1) Fm-3m, 39.4 Å³ per formula unit, relative energy 3.2 kcal/mol
   Cd: 6 S at 2.70 Å
   S: 6 Cd at 2.70 Å
2) P6_3mc, 49.5 Å³ per formula unit, relative energy 0.0 kcal/mol
   Cd: 4 S at 2.52 Å
   S: 4 Cd at 2.52 Å
3) F-43m, 49.4 Å³ per formula unit, relative energy 0.1 kcal/mol
   Cd: 4 S at 2.52 Å
   S: 4 Cd at 2.52 Å

* * *

Polymorphs of CdSO4 (±0.9 kcal/mol)

A) Pmn2_1, 71.7 Å³ per formula unit, relative energy 0.0 kcal/mol; a = 6.514 Å, b = 4.680 Å, c = 4.706 Å
   Cd: 6 O at 2.22–2.54 Å
   S: 4 O at 1.46–1.48 Å
   O: 1 S at 1.46–1.48 Å, 1 to 2 Cd at 2.22–2.54 Å

B) P1, 76.0 Å³ per formula unit, relative energy 5.6 kcal/mol; a = 4.906 Å, b = 5.242 Å, c = 6.706 Å, α = 69.0 °, β = 78.1 °, γ = 71.6 °
   Cd: 6 O at 2.18–2.49 Å
   S: 4 O at 1.45–1.50 Å
   O: 1 S at 1.45–1.50 Å, 1 to 2 Cd at 2.18–2.49 Å

C) Cmcm, 77.0 Å³ per formula unit, relative energy 0.2 kcal/mol; a = 5.301 Å, b = 8.153 Å, c = 7.129 Å
   Cd: 6 O at 2.23–2.31 Å
   S: 4 O at 1.45–1.49 Å
   O: 1 S at 1.45–1.49 Å, 1 to 2 Cd at 2.23–2.31 Å

D) Pm, 73.5 Å³ per formula unit, relative energy 2.1 kcal/mol; a = 4.524 Å, b = 7.508 Å, c = 4.780 Å, β = 115.1 °
   Cd: 6 O at 2.27–2.38 Å
   S: 4 O at 1.46–1.49 Å
   O: 1 S at 1.46–1.49 Å, 1 to 2 Cd at 2.27–2.38 Å

* * *

Polymorphs of CdSb (±0.3 kcal/mol)

A) Pmmm, 51.5 Å³ per formula unit, relative energy 9.8 kcal/mol; a = 3.034 Å, b = 3.181 Å, c = 5.331 Å
   Cd (0.000, 0.500, 0.500): 4 Cd at 3.03–3.18 Å, 4 Sb at 3.10 Å
   Sb (0.000, 0.000, 0.000): 4 Sb at 3.03–3.18 Å, 4 Cd at 3.10 Å
B) Pbca, 56.2 Å³ per formula unit, relative energy 0.0 kcal/mol; a = 6.425 Å, b = 8.214 Å, c = 8.521 Å
   Cd (0.452, 0.879, 0.134): 4 Sb at 2.79–3.09 Å, 1 Cd at 3.09 Å
   Sb (0.640, 0.575, 0.104): 4 Cd at 2.79–3.09 Å, 1 Sb at 2.81 Å